# Crystal structure (computed, ±1.2 kcal/mol per atom)

### ZrTaRu2Si2
Space group Pm (No. 6), 18 atoms in the conventional cell
Cell: a = 6.524 Å, b = 3.717 Å, c = 11.166 Å, β = 90.40 °
Zr ×1 at 0.2882 0.5000 0.7084; neighbours 5 Si at 2.71–2.74 Å, 6 Ru at 2.87–3.03 Å, 2 Ta at 3.37 Å, 4 Zr at 3.39–3.72 Å
Zr ×1 at 0.2882 0.5000 0.2913; neighbours 5 Si at 2.72 Å, 6 Ru at 2.84–3.02 Å, 4 Ta at 3.34–3.40 Å, 2 Zr at 3.72 Å
Zr ×1 at 0.7901 0.5000 0.7924; neighbours 5 Si at 2.71–2.75 Å, 6 Ru at 2.87–3.02 Å, 2 Ta at 3.36–3.41 Å, 4 Zr at 3.39–3.72 Å
Ta ×1 at 0.4224 0.5000 0.0013; neighbours 5 Si at 2.65–2.70 Å, 6 Ru at 2.86–3.02 Å, 3 Ta at 3.29–3.72 Å, 3 Zr at 3.36–3.38 Å
Ta ×1 at 0.9176 0.5000 0.4967; neighbours 5 Si at 2.66 Å, 6 Ru at 2.86–3.03 Å, 3 Ta at 3.34–3.72 Å, 3 Zr at 3.34–3.41 Å
Ta ×1 at 0.7868 0.5000 0.2067; neighbours 5 Si at 2.67–2.69 Å, 6 Ru at 2.86–3.03 Å, 4 Ta at 3.29–3.72 Å, 2 Zr at 3.39 Å
Si ×1 at 0.0087 0.5000 0.0042; neighbours 6 Ru at 2.41–2.48 Å, 2 Ta at 2.69 Å, 1 Zr at 2.75 Å
Si ×1 at 0.5081 0.5000 0.5003; neighbours 6 Ru at 2.42–2.50 Å, 1 Ta at 2.67 Å, 2 Zr at 2.73 Å
Si ×1 at 0.9914 0.0000 0.3316; neighbours 3 Ru at 2.45–2.50 Å, 4 Ta at 2.66 Å, 2 Zr at 2.72 Å
Si ×1 at 0.4985 0.0000 0.8379; neighbours 3 Ru at 2.49–2.55 Å, 2 Ta at 2.65 Å, 4 Zr at 2.71 Å
Si ×1 at 0.5019 0.0000 0.1654; neighbours 3 Ru at 2.46–2.50 Å, 4 Ta at 2.66 Å, 2 Zr at 2.72 Å
Si ×1 at 0.9956 0.0000 0.6620; neighbours 3 Ru at 2.47–2.55 Å, 2 Ta at 2.67 Å, 4 Zr at 2.71 Å
Ru ×1 at 0.2514 0.0000 0.4974; neighbours 4 Si at 2.49 Å, 2 Ru at 2.78 Å, 2 Ta at 2.86 Å, 4 Zr at 2.97–3.01 Å
Ru ×1 at 0.7560 0.0000 0.0039; neighbours 4 Si at 2.46–2.49 Å, 2 Ru at 2.74–2.79 Å, 4 Ta at 2.86–2.93 Å, 2 Zr at 3.02 Å
Ru ×1 at 0.6245 0.0000 0.3759; neighbours 4 Si at 2.44–2.48 Å, 2 Ru at 2.75–2.79 Å, 4 Ta at 2.86–2.98 Å, 2 Zr at 3.02 Å
Ru ×1 at 0.1241 0.0000 0.8786; neighbours 4 Si at 2.45–2.55 Å, 2 Ru at 2.74–2.79 Å, 4 Zr at 2.87–3.02 Å, 2 Ta at 3.01 Å
Ru ×1 at 0.1243 0.0000 0.1239; neighbours 4 Si at 2.41–2.50 Å, 2 Ru at 2.74 Å, 2 Zr at 2.84 Å, 4 Ta at 3.02 Å
Ru ×1 at 0.6224 0.0000 0.6220; neighbours 4 Si at 2.42–2.55 Å, 2 Ru at 2.75–2.78 Å, 4 Zr at 2.87–3.03 Å, 2 Ta at 3.03 Å
Volume 90.2 Å³ per formula unit, formation energy -112 kcal/mol


# Crystal structures (±5 kJ/mol per atom)

TbRuSi
Space group Pnma (No. 62), 12 atoms in the conventional cell
Cell: a = 7.005 Å, b = 4.315 Å, c = 7.030 Å
Tb ×4 at 0.9851 0.7500 0.8152
Si ×4 at 0.3053 0.7500 0.1067
Ru ×4 at 0.8484 0.2500 0.5668
Volume 53.1 Å³ per formula unit, formation energy -234 kJ/mol

Tb2Ru3Si5
Space group Ibam (No. 72), 40 atoms in the conventional cell
Cell: a = 9.589 Å, b = 12.053 Å, c = 5.571 Å
Tb ×8 at 0.2674 0.6351 0.0000
Si ×4 at 0.5000 0.5000 0.7500
Si ×8 at 0.0000 0.7079 0.2500
Si ×8 at 0.8306 0.4049 0.5000
Ru ×8 at 0.9077 0.8541 0.5000
Ru ×4 at 0.0000 0.5000 0.2500
Volume 161.0 Å³ per formula unit, formation energy -808 kJ/mol